# Relaxed crystal structures (computed, ±3 kJ/mol per atom)

### Li8MnCr3O12
Space group P1 (No. 1), 24 atoms in the conventional cell
Cell: a = 4.849 Å, b = 4.862 Å, c = 8.270 Å, α = 89.38 °, β = 89.22 °, γ = 89.67 °
Li ×1 at 0.0087 0.4964 0.2282; neighbours 6 O at 2.04–2.18 Å
Li ×1 at 0.0005 0.5003 0.9201; neighbours 6 O at 2.00–2.11 Å
Li ×1 at 0.9954 0.9941 0.2554; neighbours 6 O at 2.04–2.13 Å
Li ×1 at 0.0166 0.0062 0.5679; neighbours 6 O at 2.01–2.13 Å
Li ×1 at 0.4884 0.5029 0.7550; neighbours 6 O at 2.05–2.18 Å
Li ×1 at 0.5028 0.5027 0.0619; neighbours 6 O at 1.99–2.11 Å
Li ×1 at 0.5037 0.0035 0.7311; neighbours 6 O at 2.04–2.13 Å
Li ×1 at 0.4852 0.9929 0.4222; neighbours 6 O at 2.02–2.13 Å
Mn ×1 at 0.0016 0.9980 0.9065; neighbours 6 O at 1.88–1.95 Å
Cr ×1 at 0.5097 0.4924 0.3992; neighbours 6 O at 1.81–1.99 Å
Cr ×1 at 0.9901 0.5079 0.5877; neighbours 6 O at 1.82–2.00 Å
Cr ×1 at 0.4961 0.0047 0.0835; neighbours 6 O at 1.87–1.95 Å
O ×1 at 0.1513 0.7570 0.7456; neighbours 1 Mn at 1.92 Å, 1 Cr at 1.96 Å, 4 Li at 2.01–2.09 Å
O ×1 at 0.1665 0.7794 0.0681; neighbours 1 Mn at 1.88 Å, 1 Cr at 1.95 Å, 4 Li at 2.02–2.11 Å
O ×1 at 0.1743 0.7123 0.4186; neighbours 2 Cr at 1.92–1.95 Å, 4 Li at 2.04–2.10 Å
O ×1 at 0.3254 0.2872 0.5667; neighbours 2 Cr at 1.91–1.95 Å, 4 Li at 2.02–2.12 Å
O ×1 at 0.3292 0.2146 0.9179; neighbours 1 Cr at 1.89 Å, 1 Mn at 1.91 Å, 4 Li at 2.04–2.11 Å
O ×1 at 0.3525 0.2405 0.2406; neighbours 2 Cr at 1.87–1.97 Å, 4 Li at 2.02–2.11 Å
O ×1 at 0.6344 0.7465 0.2424; neighbours 2 Cr at 1.88–1.93 Å, 4 Li at 2.03–2.18 Å
O ×1 at 0.6763 0.7874 0.9191; neighbours 1 Mn at 1.89 Å, 1 Cr at 1.93 Å, 4 Li at 1.99–2.16 Å
O ×1 at 0.6836 0.7210 0.5669; neighbours 2 Cr at 1.82–1.99 Å, 4 Li at 2.02–2.13 Å
O ×1 at 0.8157 0.2791 0.4187; neighbours 2 Cr at 1.81–2.00 Å, 4 Li at 2.05–2.13 Å
O ×1 at 0.8294 0.2202 0.0678; neighbours 1 Mn at 1.91 Å, 1 Cr at 1.93 Å, 4 Li at 2.00–2.10 Å
O ×1 at 0.8624 0.2529 0.7421; neighbours 1 Cr at 1.87 Å, 1 Mn at 1.95 Å, 4 Li at 2.02–2.18 Å
Volume 194.9 Å³ per formula unit, formation energy -4969 kJ/mol

---

### Li5MnCr3O8
Space group P4_32_12 (No. 96), 68 atoms in the conventional cell
Cell: a = 8.623 Å, c = 7.966 Å
Li ×8 at 0.2001 0.0430 0.0345; neighbours 4 O at 1.81–2.20 Å
Li ×4 at 0.1521 0.8479 0.2500; neighbours 4 O at 2.01–2.06 Å
Li ×8 at 0.1406 0.6054 0.4914; neighbours 6 O at 1.97–2.38 Å
Mn ×4 at 0.1183 0.1183 0.5000; neighbours 6 O at 2.16–2.20 Å
Cr ×4 at 0.1296 0.8704 0.7500; neighbours 6 O at 1.99–2.03 Å
Cr ×8 at 0.1199 0.3741 0.2453; neighbours 6 O at 1.97–2.04 Å
O ×8 at 0.1268 0.6101 0.2440; neighbours 3 Li at 1.97–2.06 Å, 2 Cr at 1.98–2.04 Å, 1 Mn at 2.20 Å
O ×8 at 0.1401 0.1035 0.7741; neighbours 3 Li at 1.93–2.24 Å, 2 Cr at 2.02 Å, 1 Mn at 2.20 Å
O ×8 at 0.1353 0.3894 0.9957; neighbours 3 Li at 1.83–2.38 Å, 3 Cr at 1.99–2.03 Å
O ×8 at 0.1516 0.8703 0.5014; neighbours 3 Li at 1.81–2.29 Å, 2 Cr at 1.97–1.99 Å, 1 Mn at 2.16 Å
Volume 148.1 Å³ per formula unit, formation energy -3699 kJ/mol

---

### Li2Mn3CrO8
Space group P4_32_12 (No. 96), 56 atoms in the conventional cell
Cell: a = 8.115 Å, c = 8.301 Å
Li ×8 at 0.2532 0.4987 0.6277; neighbours 4 O at 1.92–1.98 Å
Mn ×8 at 0.3763 0.1230 0.7540; neighbours 6 O at 1.86–1.95 Å
Mn ×4 at 0.6289 0.3711 0.7500; neighbours 6 O at 1.94–2.11 Å
Cr ×4 at 0.1262 0.8738 0.7500; neighbours 6 O at 1.95–2.00 Å
O ×8 at 0.3712 0.8894 0.7338; neighbours 2 Mn at 1.90 Å, 1 Li at 1.94 Å, 1 Cr at 2.00 Å
O ×8 at 0.1477 0.1136 0.7536; neighbours 2 Mn at 1.86–2.11 Å, 1 Li at 1.92 Å, 1 Cr at 1.95 Å
O ×8 at 0.8680 0.3848 0.7284; neighbours 3 Mn at 1.93–1.95 Å, 1 Li at 1.98 Å
O ×8 at 0.3908 0.3559 0.7623; neighbours 2 Mn at 1.90–1.94 Å, 1 Li at 1.96 Å, 1 Cr at 1.98 Å
Volume 136.7 Å³ per formula unit, formation energy -2917 kJ/mol

---

### Li24Mn11CrO36
Space group C2 (No. 5), 144 atoms in the conventional cell
Cell: a = 14.722 Å, b = 8.471 Å, c = 9.529 Å, β = 99.51 °
Li ×4 at 0.0826 0.9119 0.7505; neighbours 6 O at 2.02–2.14 Å
Li ×2 at 0.0000 0.7512 0.5000; neighbours 6 O at 2.04–2.06 Å
Li ×4 at 0.0837 0.7501 0.2490; neighbours 6 O at 1.99–2.14 Å
Li ×4 at 0.1662 0.7499 0.0011; neighbours 6 O at 2.03–2.06 Å
Li ×4 at 0.0833 0.5929 0.7487; neighbours 6 O at 2.03–2.16 Å
Li ×4 at 0.2498 0.7501 0.7499; neighbours 6 O at 1.99–2.13 Å
Li ×4 at 0.2489 0.5898 0.2488; neighbours 6 O at 2.03–2.17 Å
Li ×4 at 0.0858 0.4120 0.2523; neighbours 6 O at 2.01–2.20 Å
Li ×2 at 0.0000 0.2481 0.0000; neighbours 6 O at 2.01–2.08 Å
Li ×4 at 0.2501 0.4115 0.7503; neighbours 6 O at 2.02–2.15 Å
Li ×4 at 0.0840 0.2505 0.7490; neighbours 6 O at 1.99–2.16 Å
Li ×4 at 0.1668 0.2508 0.5005; neighbours 6 O at 2.04–2.06 Å
Li ×4 at 0.0832 0.0899 0.2501; neighbours 6 O at 2.02–2.15 Å
Mn ×2 at 0.5000 0.4172 0.0000; neighbours 6 O at 1.90 Å
Mn ×2 at 0.0000 0.4182 0.5000; neighbours 6 O at 1.89 Å
Mn ×4 at 0.1667 0.5839 0.5001; neighbours 6 O at 1.89 Å
Mn ×4 at 0.1684 0.4184 0.0017; neighbours 6 O at 1.88–1.92 Å, 1 Mn at 2.81 Å
Mn ×4 at 0.3338 0.5840 0.0002; neighbours 6 O at 1.89 Å, 1 Mn at 2.81 Å
Mn ×2 at 0.0000 0.0839 0.5000; neighbours 6 O at 1.89–1.91 Å
Mn ×4 at 0.3334 0.4182 0.5000; neighbours 6 O at 1.89–1.91 Å
Cr ×2 at 0.5000 0.0778 0.0000; neighbours 6 O at 1.84–1.95 Å
O ×4 at 0.0474 0.9295 0.3879; neighbours 2 Mn at 1.89 Å, 4 Li at 2.02–2.14 Å
O ×4 at 0.0347 0.7513 0.8862; neighbours 1 Mn at 1.90 Å, 1 Cr at 1.94 Å, 4 Li at 1.99–2.08 Å
O ×4 at 0.1314 0.7510 0.6142; neighbours 2 Mn at 1.91 Å, 4 Li at 1.99–2.09 Å
O ×4 at 0.2019 0.7510 0.3862; neighbours 2 Mn at 1.91 Å, 4 Li at 1.99–2.09 Å
O ×4 at 0.0474 0.5726 0.3878; neighbours 2 Mn at 1.89 Å, 4 Li at 2.02–2.14 Å
O ×4 at 0.1222 0.5704 0.1147; neighbours 1 Mn at 1.88 Å, 1 Cr at 1.95 Å, 4 Li at 2.01–2.13 Å
O ×4 at 0.1192 0.4297 0.6125; neighbours 2 Mn at 1.89 Å, 4 Li at 2.03–2.15 Å
O ×4 at 0.0478 0.4326 0.8880; neighbours 1 Cr at 1.84 Å, 1 Mn at 1.92 Å, 4 Li at 2.03–2.20 Å
O ×4 at 0.2860 0.5725 0.6123; neighbours 2 Mn at 1.89 Å, 4 Li at 2.02–2.15 Å
O ×4 at 0.2144 0.5724 0.8881; neighbours 2 Mn at 1.89 Å, 4 Li at 2.02–2.16 Å
O ×4 at 0.0352 0.2512 0.3859; neighbours 2 Mn at 1.91 Å, 4 Li at 2.00–2.08 Å
O ×4 at 0.2141 0.4291 0.3882; neighbours 2 Mn at 1.89 Å, 4 Li at 2.03–2.13 Å
O ×4 at 0.3808 0.5726 0.3878; neighbours 2 Mn at 1.89 Å, 4 Li at 2.03–2.17 Å
O ×4 at 0.2870 0.4282 0.1123; neighbours 2 Mn at 1.89 Å, 4 Li at 2.03–2.14 Å
O ×4 at 0.1312 0.2510 0.1138; neighbours 2 Mn at 1.91 Å, 4 Li at 2.00–2.09 Å
O ×4 at 0.2019 0.2507 0.8859; neighbours 2 Mn at 1.91 Å, 4 Li at 1.99–2.08 Å
O ×4 at 0.3808 0.4295 0.8877; neighbours 2 Mn at 1.89 Å, 4 Li at 2.02–2.15 Å
O ×4 at 0.0472 0.0735 0.8878; neighbours 2 Mn at 1.90 Å, 4 Li at 2.01–2.14 Å
Volume 586.0 Å³ per formula unit, formation energy -15376 kJ/mol

---

### Li3MnCr4O8
Space group C2/m (No. 12), 32 atoms in the conventional cell
Cell: a = 10.394 Å, b = 5.796 Å, c = 5.787 Å, β = 123.26 °
Li ×4 at 0.2500 0.7500 0.0000; neighbours 6 O at 2.10–2.33 Å
Li ×2 at 0.5000 0.5000 0.0000; neighbours 6 O at 2.01–2.21 Å
Mn ×2 at 0.0000 0.5000 0.5000; neighbours 6 O at 2.10–2.14 Å
Cr ×2 at 0.5000 0.0000 0.0000; neighbours 6 O at 2.08–2.34 Å
Cr ×2 at 0.0000 0.0000 0.5000; neighbours 6 O at 2.00–2.03 Å
Cr ×4 at 0.2500 0.7500 0.5000; neighbours 6 O at 1.99–2.02 Å
O ×4 at 0.2463 0.5000 0.7310; neighbours 2 Cr at 1.99 Å, 3 Li at 2.11–2.21 Å, 1 Mn at 2.14 Å
O ×8 at 0.4824 0.2588 0.7356; neighbours 2 Li at 2.01–2.33 Å, 3 Cr at 2.02–2.08 Å, 1 Mn at 2.10 Å
O ×4 at 0.2305 0.0000 0.7202; neighbours 4 Cr at 2.00–2.34 Å, 2 Li at 2.10 Å
Volume 145.8 Å³ per formula unit, formation energy -3432 kJ/mol

---

### Li2MnCrO4
Space group P2/m (No. 10), 8 atoms in the conventional cell
Cell: a = 5.150 Å, b = 2.852 Å, c = 5.160 Å, β = 111.86 °
Li ×1 at 0.0000 0.0000 0.0000; neighbours 6 O at 2.08–2.26 Å
Li ×1 at 0.0000 0.5000 0.5000; neighbours 6 O at 2.09–2.13 Å
Mn ×1 at 0.5000 0.5000 0.0000; neighbours 6 O at 1.94–2.18 Å
Cr ×1 at 0.5000 0.0000 0.5000; neighbours 6 O at 1.98–2.02 Å
O ×2 at 0.7135 0.0000 0.2412; neighbours 2 Mn at 1.94 Å, 1 Cr at 2.02 Å, 3 Li at 2.13–2.26 Å
O ×2 at 0.7418 0.5000 0.7320; neighbours 2 Cr at 1.98 Å, 3 Li at 2.08 Å, 1 Mn at 2.18 Å
Volume 70.3 Å³ per formula unit, formation energy -1763 kJ/mol

---

### Li24Mn11CrO36
Space group P1 (No. 1), 72 atoms in the conventional cell
Cell: a = 4.907 Å, b = 10.346 Å, c = 12.749 Å, α = 112.78 °, β = 97.10 °, γ = 94.87 °
Li: neighbours 6 O at 1.99–2.18 Å
Mn: neighbours 6 O at 1.87–1.92 Å
Cr: neighbours 6 O at 1.85–1.94 Å
O: neighbours 1 to 2 Mn at 1.87–1.92 Å, 4 Li at 1.99–2.18 Å, 0 to 1 Cr at 1.85–1.94 Å
Volume 585.9 Å³ per formula unit, formation energy -15374 kJ/mol

---

### Li3MnCr3O8
Space group C2/m (No. 12), 30 atoms in the conventional cell
Cell: a = 10.003 Å, b = 5.741 Å, c = 5.813 Å, β = 124.66 °
Li ×2 at 0.5000 0.0000 0.0000; neighbours 6 O at 2.17 Å
Li ×4 at 0.2500 0.2500 0.0000; neighbours 6 O at 2.10–2.14 Å
Mn ×2 at 0.0000 0.0000 0.5000; neighbours 6 O at 1.92–1.94 Å
Cr ×2 at 0.5000 0.0000 0.5000; neighbours 6 O at 1.95 Å
Cr ×4 at 0.2500 0.7500 0.5000; neighbours 6 O at 1.97–1.99 Å
O ×4 at 0.2362 0.5000 0.7177; neighbours 3 Cr at 1.95–1.97 Å, 2 Li at 2.12 Å
O ×8 at 0.4913 0.2545 0.7157; neighbours 1 Mn at 1.92 Å, 2 Cr at 1.96–1.99 Å, 2 Li at 2.14–2.17 Å
O ×4 at 0.2645 0.5000 0.2771; neighbours 1 Mn at 1.94 Å, 2 Cr at 1.99 Å, 3 Li at 2.10–2.18 Å
Volume 137.3 Å³ per formula unit, formation energy -3290 kJ/mol